# Polymorphs of RbAg4I5 (calculated, machine-learned potential, ±6 kJ/mol)

a) P1, 344.9 Å³ per formula unit, energy above the lowest 3.1 kJ/mol; a = 11.104 Å, b = 11.136 Å, c = 11.160 Å, α = 88.9 °, β = 89.6 °, γ = 89.7 °
   Rb: 6 to 8 I at 3.52–4.66 Å
   Ag: 4 I at 2.74–3.07 Å
   I: 2 to 5 Ag at 2.74–3.07 Å, 0 to 2 Rb at 3.52–4.66 Å
b) P1, 344.2 Å³ per formula unit, energy above the lowest 4.1 kJ/mol; a = 11.081 Å, b = 11.147 Å, c = 11.148 Å, α = 89.8 °, β = 89.7 °, γ = 89.9 °
   Rb: 6 to 8 I at 3.53–4.62 Å
   Ag: 4 I at 2.71–3.27 Å
   I: 2 to 5 Ag at 2.71–3.27 Å, 0 to 2 Rb at 3.53–4.62 Å
c) P1, 345.1 Å³ per formula unit, energy above the lowest 0.0 kJ/mol; a = 11.093 Å, b = 11.101 Å, c = 11.213 Å, α = 89.3 °, β = 89.4 °, γ = 89.6 °
   Rb: 6 to 8 I at 3.50–4.56 Å
   Ag: 4 I at 2.75–3.09 Å
   I: 2 to 4 Ag at 2.75–3.09 Å, 0 to 2 Rb at 3.50–4.56 Å
d) P1, 342.5 Å³ per formula unit, energy above the lowest 9.1 kJ/mol; a = 10.914 Å, b = 11.153 Å, c = 11.259 Å, α = 89.5 °, β = 89.9 °, γ = 88.8 °
   Rb: 7 I at 3.50–4.55 Å
   Ag: 4 to 5 I at 2.76–3.40 Å
   I: 2 to 6 Ag at 2.76–3.40 Å, 0 to 2 Rb at 3.50–4.55 Å